Relaxed crystal structure (computed, machine-learned potential, ±3 kJ/mol per atom)

PbCrO4
Space group P2_1/c (No. 14), 24 atoms in the conventional cell
Cell: a = 5.868 Å, b = 8.365 Å, c = 8.626 Å, β = 125.16 °
Cr ×4 at 0.0853 0.9552 0.3137
Pb ×4 at 0.5064 0.8224 0.8406
O ×4 at 0.2377 0.7996 0.4562
O ×4 at 0.1417 0.1184 0.4347
O ×4 at 0.2263 0.9666 0.1952
O ×4 at 0.2638 0.0693 0.8369
Volume 86.5 Å³ per formula unit, formation energy -916 kJ/mol